Crystal structures (calculated, from a machine-learned potential, ±0.03 eV per atom)

### Na5Fe6Si12O36
Space group C2 (No. 5), 118 atoms in the conventional cell
Cell: a = 16.221 Å, b = 8.684 Å, c = 9.456 Å, β = 109.23 °
Na ×4 at 0.1692 0.5491 0.1680; neighbours 8 O at 2.33–2.83 Å
Na ×2 at 0.5000 0.4520 0.0000; neighbours 8 O at 2.36–2.80 Å
Na ×4 at 0.1670 0.4512 0.6713; neighbours 8 O at 2.33–2.86 Å
Fe ×4 at 0.1667 0.1509 0.1683; neighbours 6 O at 1.92–2.13 Å
Fe ×2 at 0.5000 0.8503 0.0000; neighbours 6 O at 1.91–2.07 Å
Fe ×4 at 0.1632 0.8530 0.6679; neighbours 6 O at 1.88–2.14 Å
Fe ×2 at 0.0000 0.6512 0.5000; neighbours 6 O at 1.83–2.05 Å
Si ×4 at 0.1011 0.1591 0.8102; neighbours 4 O at 1.59–1.64 Å
Si ×4 at 0.2322 0.8397 0.0232; neighbours 4 O at 1.60–1.64 Å
Si ×4 at 0.0664 0.6604 0.8596; neighbours 4 O at 1.59–1.64 Å
Si ×4 at 0.0994 0.8378 0.3105; neighbours 4 O at 1.59–1.64 Å
Si ×4 at 0.2310 0.1628 0.5218; neighbours 4 O at 1.60–1.64 Å
Si ×4 at 0.0623 0.3373 0.3588; neighbours 4 O at 1.61–1.65 Å
O ×4 at 0.1972 0.2393 0.8440; neighbours 2 Si at 1.64 Å, 2 Na at 2.40–2.76 Å
O ×4 at 0.2318 0.0076 0.0916; neighbours 1 Si at 1.60 Å, 1 Fe at 1.92 Å, 1 Na at 2.35 Å
O ×4 at 0.2416 0.3293 0.1283; neighbours 1 Si at 1.63 Å, 2 Fe at 2.04–2.08 Å, 1 Na at 2.33 Å
O ×4 at 0.1371 0.7588 0.9925; neighbours 2 Si at 1.63 Å, 2 Na at 2.40–2.80 Å
O ×4 at 0.0666 0.4921 0.9262; neighbours 1 Si at 1.59 Å, 1 Fe at 1.91 Å, 1 Na at 2.40 Å
O ×4 at 0.0753 0.1728 0.9629; neighbours 1 Si at 1.63 Å, 2 Fe at 2.03–2.07 Å, 1 Na at 2.36 Å
O ×4 at 0.4706 0.2401 0.8249; neighbours 2 Si at 1.63 Å, 2 Na at 2.42–2.83 Å
O ×4 at 0.3988 0.5077 0.7519; neighbours 1 Si at 1.59 Å, 1 Fe at 1.94 Å, 1 Na at 2.43 Å
O ×4 at 0.4095 0.8341 0.7907; neighbours 1 Si at 1.62 Å, 2 Fe at 2.04–2.13 Å, 1 Na at 2.37 Å
O ×4 at 0.1945 0.7552 0.3440; neighbours 2 Si at 1.63 Å, 2 Na at 2.39–2.86 Å
O ×4 at 0.2262 0.9942 0.5861; neighbours 1 Si at 1.60 Å, 1 Fe at 1.92 Å, 1 Na at 2.43 Å
O ×4 at 0.2419 0.6712 0.6285; neighbours 1 Si at 1.62 Å, 2 Fe at 2.01–2.14 Å, 1 Na at 2.37 Å
O ×4 at 0.1391 0.2542 0.4930; neighbours 2 Si at 1.62 Å, 1 Na at 2.34 Å
O ×4 at 0.0602 0.5103 0.4288; neighbours 1 Si at 1.65 Å, 1 Fe at 1.83 Å, 1 Na at 2.43 Å
O ×4 at 0.0715 0.8141 0.4613; neighbours 1 Si at 1.64 Å, 2 Fe at 1.94–2.06 Å
O ×4 at 0.4667 0.7626 0.3221; neighbours 2 Si at 1.61–1.64 Å, 1 Na at 2.73 Å
O ×4 at 0.3977 0.4868 0.2451; neighbours 1 Si at 1.59 Å, 1 Fe at 1.88 Å
O ×4 at 0.4076 0.1691 0.2920; neighbours 1 Si at 1.62 Å, 2 Fe at 2.05–2.07 Å, 1 Na at 2.33 Å
Volume 628.8 Å³ per formula unit, formation energy -157.10 eV per formula unit

### Na8FeTi3Si16O44
Space group P4 (No. 75), 72 atoms in the conventional cell
Cell: a = 10.644 Å, c = 7.910 Å
Na ×4 at 0.6354 0.3130 0.5050; neighbours 7 O at 2.35–2.81 Å
Na ×4 at 0.1332 0.8133 0.9992; neighbours 7 O at 2.32–2.78 Å
Ti ×1 at 0.5000 0.5000 0.7822; neighbours 6 O at 1.69–2.33 Å
Ti ×1 at 0.0000 0.0000 0.7035; neighbours 6 O at 1.69–2.56 Å
Ti ×1 at 0.5000 0.5000 0.2700; neighbours 6 O at 1.72–2.17 Å
Fe ×1 at 0.0000 0.0000 0.2395; neighbours 6 O at 1.68–2.00 Å
Si ×4 at 0.3067 0.9836 0.3075; neighbours 4 O at 1.58–1.64 Å
Si ×4 at 0.8078 0.4881 0.8094; neighbours 4 O at 1.58–1.63 Å
Si ×4 at 0.6934 0.0116 0.6905; neighbours 4 O at 1.59–1.63 Å
Si ×4 at 0.1916 0.5160 0.1922; neighbours 4 O at 1.58–1.63 Å
O ×4 at 0.1771 0.9379 0.2329; neighbours 1 Si at 1.58 Å, 1 Fe at 2.00 Å, 2 Na at 2.32–2.78 Å
O ×4 at 0.6766 0.4504 0.7304; neighbours 1 Si at 1.58 Å, 1 Ti at 2.00 Å, 2 Na at 2.35–2.66 Å
O ×4 at 0.8268 0.0483 0.7666; neighbours 1 Si at 1.59 Å, 1 Ti at 1.98 Å, 2 Na at 2.39–2.67 Å
O ×4 at 0.3229 0.5596 0.2650; neighbours 1 Si at 1.58 Å, 1 Ti at 1.99 Å, 2 Na at 2.37–2.81 Å
O ×4 at 0.5398 0.1966 0.0014; neighbours 2 Si at 1.62 Å
O ×4 at 0.0398 0.6987 0.4986; neighbours 2 Si at 1.62 Å
O ×4 at 0.4061 0.8662 0.3131; neighbours 2 Si at 1.63 Å, 1 Na at 2.48 Å
O ×4 at 0.9015 0.3666 0.8081; neighbours 2 Si at 1.63 Å, 1 Na at 2.47 Å
O ×4 at 0.6001 0.1330 0.6933; neighbours 2 Si at 1.63 Å, 1 Na at 2.46 Å
O ×4 at 0.0942 0.6346 0.1881; neighbours 2 Si at 1.63 Å, 1 Na at 2.45 Å
O ×1 at 0.0000 0.0000 0.0270; neighbours 1 Fe at 1.68 Å, 4 Na at 2.45 Å, 1 Ti at 2.56 Å
O ×1 at 0.5000 0.5000 0.4874; neighbours 2 Ti at 1.72–2.33 Å, 4 Na at 2.46 Å
O ×1 at 0.0000 0.0000 0.4901; neighbours 1 Ti at 1.69 Å, 1 Fe at 1.98 Å
O ×1 at 0.5000 0.5000 0.9953; neighbours 2 Ti at 1.69–2.17 Å
Volume 896.2 Å³ per formula unit, formation energy -213.69 eV per formula unit

### NaSrTbFeO6
Space group F-43m (No. 216), 40 atoms in the conventional cell
Cell: a = 7.883 Å
Na ×4 at 0.0000 0.5000 0.5000; neighbours 12 O at 2.79 Å
Sr ×4 at 0.0000 0.5000 0.0000; neighbours 12 O at 2.79 Å
Tb ×4 at 0.7500 0.7500 0.2500; neighbours 6 O at 2.10 Å
Fe ×4 at 0.2500 0.7500 0.2500; neighbours 6 O at 1.84 Å
O ×24 at 0.9838 0.2500 0.2500; neighbours 1 Fe at 1.84 Å, 1 Tb at 2.10 Å, 2 Sr at 2.79 Å, 2 Na at 2.79 Å
Volume 122.5 Å³ per formula unit, formation energy -22.97 eV per formula unit
Same arrangement of atoms: MgEuSnWO6, CaSnVWO6, KEuAlBiO6, BaLaMnTaO6

### NaFeTe2O6
Space group Pbca (No. 61), 80 atoms in the conventional cell
Cell: a = 7.809 Å, b = 13.323 Å, c = 10.416 Å
Na ×8 at 0.8301 0.1424 0.2574; neighbours 8 O at 2.41–2.95 Å
Fe ×8 at 0.3044 0.0201 0.5003; neighbours 6 O at 1.94–2.06 Å
Te ×8 at 0.9534 0.4237 0.2130; neighbours 3 O at 1.89 Å
Te ×8 at 0.9183 0.7649 0.0080; neighbours 3 O at 1.85–1.91 Å
O ×8 at 0.1247 0.8350 0.9698; neighbours 1 Te at 1.91 Å, 1 Fe at 2.03 Å, 1 Na at 2.41 Å
O ×8 at 0.1807 0.4483 0.1584; neighbours 1 Te at 1.89 Å, 1 Fe at 1.96 Å, 1 Na at 2.73 Å
O ×8 at 0.9285 0.7343 0.6855; neighbours 1 Te at 1.85 Å, 2 Na at 2.57–2.71 Å
O ×8 at 0.2629 0.8709 0.5224; neighbours 1 Te at 1.89 Å, 1 Fe at 2.03 Å, 1 Na at 2.41 Å
O ×8 at 0.0027 0.0117 0.8709; neighbours 1 Te at 1.90 Å, 2 Fe at 2.05 Å, 1 Na at 2.78 Å
O ×8 at 0.3711 0.9595 0.8711; neighbours 1 Te at 1.90 Å, 1 Fe at 1.94 Å, 2 Na at 2.47–2.95 Å
Volume 135.5 Å³ per formula unit, formation energy -14.76 eV per formula unit

### NaFe3V3O12
Space group P1 (No. 1), 38 atoms in the conventional cell
Cell: a = 6.749 Å, b = 8.140 Å, c = 9.848 Å, α = 106.10 °, β = 104.54 °, γ = 102.24 °
Na ×1 at 0.9761 0.0358 0.5685; neighbours 7 O at 2.32–2.96 Å
Na ×1 at 0.4450 0.9857 0.4564; neighbours 6 O at 2.24–2.97 Å
V ×1 at 0.7324 0.1638 0.2619; neighbours 4 O at 1.66–1.78 Å
V ×1 at 0.0970 0.7777 0.1261; neighbours 4 O at 1.67–1.79 Å
V ×1 at 0.2746 0.8350 0.7388; neighbours 4 O at 1.67–1.78 Å
V ×1 at 0.9083 0.2175 0.8754; neighbours 4 O at 1.67–1.80 Å
V ×1 at 0.3878 0.4101 0.6703; neighbours 4 O at 1.63–1.76 Å
V ×1 at 0.6161 0.5931 0.3329; neighbours 4 O at 1.63–1.78 Å
Fe ×1 at 0.8798 0.4457 0.6042; neighbours 6 O at 2.02–2.14 Å
Fe ×1 at 0.4587 0.2940 0.9838; neighbours 6 O at 1.95–2.12 Å
Fe ×1 at 0.1245 0.5524 0.3977; neighbours 6 O at 1.96–2.09 Å
Fe ×1 at 0.7780 0.7679 0.7979; neighbours 5 O at 1.89–2.04 Å
Fe ×1 at 0.2303 0.2294 0.2056; neighbours 5 O at 1.90–2.04 Å
Fe ×1 at 0.5438 0.7052 0.0168; neighbours 6 O at 1.95–2.08 Å
O ×1 at 0.6874 0.9467 0.1737; neighbours 1 V at 1.66 Å, 1 Fe at 1.99 Å
O ×1 at 0.3107 0.0528 0.8206; neighbours 1 V at 1.67 Å, 1 Fe at 2.01 Å, 1 Na at 2.85 Å
O ×1 at 0.9827 0.2821 0.2612; neighbours 1 V at 1.76 Å, 2 Fe at 1.98–2.09 Å
O ×1 at 0.3745 0.4768 0.3500; neighbours 1 V at 1.78 Å, 2 Fe at 1.98–2.03 Å
O ×1 at 0.6306 0.5220 0.6556; neighbours 1 V at 1.76 Å, 2 Fe at 1.96–2.04 Å
O ×1 at 0.8341 0.5330 0.4182; neighbours 1 V at 1.74 Å, 2 Fe at 2.00–2.12 Å
O ×1 at 0.4953 0.7775 0.8338; neighbours 1 V at 1.78 Å, 2 Fe at 2.02–2.04 Å
O ×1 at 0.4181 0.4467 0.8599; neighbours 1 V at 1.76 Å, 2 Fe at 1.98–2.08 Å
O ×1 at 0.1772 0.4749 0.5803; neighbours 1 V at 1.74 Å, 2 Fe at 2.04 Å
O ×1 at 0.1980 0.0041 0.2333; neighbours 1 V at 1.73 Å, 1 Fe at 1.90 Å, 1 Na at 2.47 Å
O ×1 at 0.1622 0.2627 0.0149; neighbours 1 V at 1.80 Å, 2 Fe at 1.93–2.07 Å
O ×1 at 0.0838 0.6658 0.2455; neighbours 1 V at 1.68 Å, 1 Fe at 1.96 Å, 1 Na at 2.97 Å
O ×1 at 0.8212 0.9906 0.7683; neighbours 1 V at 1.74 Å, 1 Fe at 1.89 Å, 1 Na at 2.52 Å
O ×1 at 0.5152 0.2271 0.1697; neighbours 1 V at 1.78 Å, 2 Fe at 2.02–2.04 Å
O ×1 at 0.3270 0.1952 0.5843; neighbours 1 V at 1.63 Å, 2 Na at 2.24–2.39 Å
O ×1 at 0.7312 0.2740 0.9579; neighbours 1 V at 1.68 Å, 1 Fe at 1.95 Å
O ×1 at 0.2573 0.8017 0.5563; neighbours 1 V at 1.71 Å, 1 Fe at 2.03 Å, 2 Na at 2.34–2.96 Å
O ×1 at 0.5836 0.5571 0.1439; neighbours 1 V at 1.75 Å, 2 Fe at 1.97–2.12 Å
O ×1 at 0.7421 0.1915 0.4416; neighbours 1 V at 1.70 Å, 1 Fe at 2.08 Å, 2 Na at 2.39–2.53 Å
O ×1 at 0.8433 0.7350 0.9894; neighbours 1 V at 1.79 Å, 2 Fe at 1.93–2.08 Å
O ×1 at 0.9385 0.3221 0.7548; neighbours 1 V at 1.67 Å, 1 Fe at 2.02 Å, 1 Na at 2.64 Å
O ×1 at 0.0278 0.7208 0.7440; neighbours 1 V at 1.75 Å, 2 Fe at 1.97–2.14 Å
O ×1 at 0.2681 0.7234 0.0377; neighbours 1 V at 1.67 Å, 1 Fe at 1.95 Å
O ×1 at 0.6612 0.8058 0.4198; neighbours 1 V at 1.63 Å, 2 Na at 2.30–2.32 Å
Volume 239.8 Å³ per formula unit, formation energy -40.26 eV per formula unit

### NaFeW2O8
Space group P2/c (No. 13), 24 atoms in the conventional cell
Cell: a = 9.833 Å, b = 5.717 Å, c = 4.940 Å, β = 90.53 °
Na ×2 at 0.0000 0.3040 0.2500; neighbours 6 O at 2.30–2.40 Å
Fe ×2 at 0.5000 0.3295 0.2500; neighbours 6 O at 1.93–2.14 Å
W ×4 at 0.2630 0.8163 0.2435; neighbours 6 O at 1.72–2.24 Å
O ×4 at 0.3744 0.8788 0.9248; neighbours 1 Fe at 1.93 Å, 2 W at 1.96–2.24 Å
O ×4 at 0.1683 0.9102 0.5474; neighbours 2 W at 1.85–2.06 Å, 1 Na at 2.30 Å
O ×4 at 0.3913 0.6224 0.4077; neighbours 1 W at 1.86 Å, 2 Fe at 2.01–2.14 Å
O ×4 at 0.1460 0.3810 0.6177; neighbours 1 W at 1.72 Å, 2 Na at 2.35–2.40 Å
Volume 138.8 Å³ per formula unit, formation energy -25.99 eV per formula unit